## Ternary oxides from TiO2 and oxides of the alkali metals (calculated, ±20 kJ/mol)

Li: reaction Li2O + 4 TiO2 ⟶ Li2Ti4O9; reaction energy per formula unit formed -116 kJ/mol. Na: reaction Na2O + 4 TiO2 ⟶ Na2Ti4O9; reaction energy per formula unit formed -200 kJ/mol. K: reaction K2O + 4 TiO2 ⟶ K2Ti4O9; reaction energy per formula unit formed -335 kJ/mol. Rb: reaction Rb2O + 4 TiO2 ⟶ Rb2Ti4O9; reaction energy per formula unit formed -356 kJ/mol. Cs: reaction Cs2O + 4 TiO2 ⟶ Cs2Ti4O9; reaction energy per formula unit formed -337 kJ/mol.


## Ternary oxides from V2O5 and oxides of the alkali metals (±13 kJ/mol)

element: Li, Na, K
reaction: 3 Li2O + V2O5 → 2 Li3VO4, 3 Na2O + V2O5 → 2 Na3VO4, 3 K2O + V2O5 → 2 K3VO4
energy per formula unit of product (kJ/mol): -255, -372, -470
change in volume (%): 4.3, 10.2, -0.8


## Ternary oxides from V2O5 and oxides of the alkali metals (±19 kJ/mol)

element,reaction,reaction energy per formula unit formed (kJ/mol)
Li,Li2O + 3 V2O5 ⟶ 2 LiV3O8,−106
Na,Na2O + 3 V2O5 ⟶ 2 NaV3O8,−194
K,K2O + 3 V2O5 ⟶ 2 KV3O8,−252
Rb,Rb2O + 3 V2O5 ⟶ 2 RbV3O8,−274
Cs,Cs2O + 3 V2O5 ⟶ 2 CsV3O8,−281


## Ternary oxides from V2O5 and oxides of the alkali metals (±0.08 eV)

element  reaction                energy per formula unit of product (eV)
Li       Li2O + V2O5 -> 2 LiVO3  −0.92
Na       Na2O + V2O5 -> 2 NaVO3  −1.75
K        K2O + V2O5 -> 2 KVO3    −2.27
Rb       Rb2O + V2O5 -> 2 RbVO3  −2.44
Cs       Cs2O + V2O5 -> 2 CsVO3  −2.48


## Ternary fluorides from AlF3 and fluorides of the alkali metals (±1 kcal/mol)

| element | reaction | reaction energy per formula unit formed (kcal/mol) |
| --- | --- | --- |
| Na | NaF + AlF3 = NaAlF4 | -7 |
| K | KF + AlF3 = KAlF4 | -13 |
| Rb | RbF + AlF3 = RbAlF4 | -16 |
| Cs | CsF + AlF3 = CsAlF4 | -17 |


## Ternary fluorides from AsF5 and fluorides of the alkali metals (±0.06 eV)

| element | reaction | reaction energy per formula unit formed (eV) |
| --- | --- | --- |
| Li | LiF + AsF5 ⟶ LiAsF6 | −1.08 |
| Na | NaF + AsF5 ⟶ NaAsF6 | −1.50 |
| K | KF + AsF5 ⟶ KAsF6 | −2.02 |
| Rb | RbF + AsF5 ⟶ RbAsF6 | −2.22 |
| Cs | CsF + AsF5 ⟶ CsAsF6 | −2.35 |